# Relaxed crystal structures (computed, ±0.05 eV per atom)

MgCoP4O12
Space group C2/c (No. 15), 72 atoms in the conventional cell
Cell: a = 11.680 Å, b = 8.237 Å, c = 9.953 Å, β = 118.94 °
Mg ×4 at 0.0000 0.9479 0.2500; neighbours 6 O at 1.99–2.13 Å
Co ×4 at 0.7500 0.2500 0.5000; neighbours 6 O at 2.02–2.11 Å
P ×8 at 0.1969 0.5088 0.1969; neighbours 4 O at 1.47–1.59 Å
P ×8 at 0.0105 0.7385 0.9782; neighbours 4 O at 1.46–1.60 Å
O ×8 at 0.5748 0.8929 0.1490; neighbours 2 P at 1.59 Å
O ×8 at 0.1460 0.6457 0.0680; neighbours 2 P at 1.59 Å
O ×8 at 0.2323 0.5761 0.3483; neighbours 1 P at 1.47 Å, 1 Co at 2.02 Å
O ×8 at 0.8003 0.9189 0.1788; neighbours 1 P at 1.50 Å, 1 Mg at 2.10 Å, 1 Co at 2.11 Å
O ×8 at 0.9535 0.7604 0.0839; neighbours 1 P at 1.50 Å, 1 Co at 2.11 Å, 1 Mg at 2.13 Å
O ×8 at 0.0306 0.8801 0.9038; neighbours 1 P at 1.46 Å, 1 Mg at 1.99 Å
Volume 209.5 Å³ per formula unit, formation energy -45.02 eV per formula unit

---

MgLa2Al
Space group P4/mmm (No. 123), 4 atoms in the conventional cell
Cell: a = 3.823 Å, c = 7.899 Å
La ×2 at 0.0000 0.0000 0.2357; neighbours 4 Al at 3.28 Å, 4 Mg at 3.42 Å, 6 La at 3.72–4.18 Å
Mg ×1 at 0.5000 0.5000 0.5000; neighbours 8 La at 3.42 Å
Al ×1 at 0.5000 0.5000 0.0000; neighbours 8 La at 3.28 Å
Volume 115.5 Å³ per formula unit, formation energy -1.11 eV per formula unit
Same arrangement of atoms: Tb2CuZn, Ca2CdTl, Tb2CuAl, MgCe2Zn

---

MoWTeSe2S
Space group P3m1 (No. 156), 12 atoms in the conventional cell
Cell: a = 3.302 Å, c = 35.246 Å
Te ×1 at 0.6667 0.3333 0.3402; neighbours 3 W at 2.69 Å, 6 Te at 3.30 Å
Te ×1 at 0.6667 0.3333 0.2328; neighbours 3 W at 2.69 Å, 6 Te at 3.30 Å
Mo ×1 at 0.6667 0.3333 0.0932; neighbours 6 Se at 2.52 Å
Mo ×1 at 0.6667 0.3333 0.4731; neighbours 6 S at 2.44 Å
W ×1 at 0.0000 0.0000 0.2865; neighbours 6 Te at 2.69 Å, 6 W at 3.30 Å
W ×1 at 0.0000 0.0000 0.6500; neighbours 6 Se at 2.53 Å
Se ×1 at 0.6667 0.3333 0.6971; neighbours 3 W at 2.53 Å
Se ×1 at 0.0000 0.0000 0.0463; neighbours 3 Mo at 2.52 Å
Se ×1 at 0.0000 0.0000 0.1403; neighbours 3 Mo at 2.53 Å
Se ×1 at 0.6667 0.3333 0.6028; neighbours 3 W at 2.53 Å
S ×1 at 0.0000 0.0000 0.4302; neighbours 3 Mo at 2.44 Å
S ×1 at 0.0000 0.0000 0.5161; neighbours 3 Mo at 2.44 Å
Volume 166.4 Å³ per formula unit, formation energy -3.36 eV per formula unit

---

CrRuAs
Space group Pnma (No. 62), 12 atoms in the conventional cell
Cell: a = 6.093 Å, b = 3.924 Å, c = 7.206 Å
Cr ×4 at 0.0305 0.2500 0.6867; neighbours 5 As at 2.60–2.73 Å, 6 Ru at 2.80–2.91 Å, 4 Cr at 3.18–3.35 Å
As ×4 at 0.2583 0.2500 0.3812; neighbours 4 Ru at 2.39–2.44 Å, 5 Cr at 2.60–2.73 Å
Ru ×4 at 0.1537 0.2500 0.0616; neighbours 4 As at 2.39–2.44 Å, 6 Cr at 2.80–2.91 Å, 2 Ru at 2.85 Å
Volume 43.1 Å³ per formula unit, formation energy -0.57 eV per formula unit

---

BaCrO3
Space group Ama2 (No. 40), 40 atoms in the conventional cell
Cell: a = 9.202 Å, b = 9.718 Å, c = 5.651 Å
Ba ×4 at 0.7500 0.3303 0.0005; neighbours 12 O at 2.80–2.84 Å
Ba ×4 at 0.5000 0.5000 0.5003; neighbours 12 O at 2.80–2.94 Å
Cr ×8 at 0.8876 0.6645 0.0063; neighbours 6 O at 1.86–2.02 Å, 1 Cr at 2.53 Å
O ×4 at 0.7500 0.5888 0.2276; neighbours 2 Cr at 1.93 Å, 4 Ba at 2.81–2.90 Å
O ×4 at 0.2500 0.1879 0.9990; neighbours 2 Cr at 1.91 Å, 4 Ba at 2.82–2.94 Å
O ×4 at 0.7500 0.5915 0.7823; neighbours 2 Cr at 1.93 Å, 4 Ba at 2.81–2.94 Å
O ×4 at 0.5000 0.5000 0.9957; neighbours 2 Cr at 1.90 Å, 4 Ba at 2.80–2.85 Å
O ×8 at 0.9978 0.7487 0.2411; neighbours 2 Cr at 1.86–2.02 Å, 4 Ba at 2.80–2.83 Å
Volume 63.2 Å³ per formula unit, formation energy -13.07 eV per formula unit

---

KBa2As5
Space group Cm (No. 8), 96 atoms in the conventional cell
Cell: a = 10.455 Å, b = 23.221 Å, c = 11.412 Å, β = 90.29 °
K ×2 at 0.3163 0.5000 0.1497; neighbours 8 As at 3.23–3.49 Å, 7 Ba at 4.26–5.22 Å, 1 K at 4.29 Å
K ×4 at 0.8236 0.6642 0.1493; neighbours 8 As at 3.22–3.52 Å, 1 K at 4.21 Å, 7 Ba at 4.25–5.19 Å
K ×4 at 0.0125 0.8339 0.6481; neighbours 9 As at 3.20–3.96 Å, 8 Ba at 4.23–5.20 Å
K ×2 at 0.4287 0.0000 0.2721; neighbours 9 As at 3.42–3.78 Å, 5 Ba at 3.85–4.58 Å, 3 K at 4.21–4.29 Å
Ba ×2 at 0.4092 0.5000 0.7761; neighbours 9 As at 3.43–3.69 Å, 5 Ba at 4.04–4.62 Å, 3 K at 4.27–4.38 Å
Ba ×4 at 0.2701 0.6676 0.9533; neighbours 9 As at 3.25–3.66 Å, 4 Ba at 3.94–4.62 Å, 4 K at 4.32–5.19 Å
Ba ×4 at 0.0634 0.6662 0.4506; neighbours 10 As at 3.29–4.16 Å, 4 Ba at 4.05–4.62 Å, 4 K at 4.25–5.20 Å
Ba ×4 at 0.9028 0.6697 0.7731; neighbours 9 As at 3.43–3.64 Å, 5 Ba at 4.05–4.72 Å, 3 K at 4.23–4.38 Å
Ba ×4 at 0.9290 0.8333 0.2674; neighbours 9 As at 3.40–3.61 Å, 4 Ba at 3.94–4.65 Å, 4 K at 4.26–4.43 Å
Ba ×2 at 0.0077 0.5000 0.6450; neighbours 10 As at 3.20–4.08 Å, 1 K at 4.33 Å, 7 Ba at 4.35–5.07 Å
Ba ×2 at 0.7727 0.5000 0.9656; neighbours 9 As at 3.27–3.68 Å, 4 K at 3.85–5.22 Å, 4 Ba at 4.36–4.72 Å
Ba ×2 at 0.0686 0.0000 0.4541; neighbours 9 As at 3.29–3.74 Å, 4 Ba at 4.04–5.07 Å, 4 K at 4.31–4.49 Å
As ×4 at 0.0117 0.9165 0.0111; neighbours 2 As at 2.44–2.47 Å, 1 K at 3.23 Å, 4 Ba at 3.26–3.61 Å
As ×2 at 0.2126 0.5000 0.4217; neighbours 2 As at 2.44 Å, 2 K at 3.29–3.42 Å, 2 Ba at 3.34–3.74 Å
As ×4 at 0.3194 0.5823 0.5119; neighbours 2 As at 2.44–2.48 Å, 1 K at 3.20 Å, 5 Ba at 3.30–4.08 Å
As ×4 at 0.1283 0.6127 0.1895; neighbours 2 As at 2.50–2.54 Å, 3 Ba at 3.30–3.50 Å, 3 K at 3.31–3.48 Å
As ×4 at 0.2062 0.6106 0.6939; neighbours 2 As at 2.48–2.55 Å, 5 Ba at 3.31–3.58 Å, 1 K at 3.49 Å
As ×4 at 0.0184 0.5851 0.0026; neighbours 2 As at 2.44–2.50 Å, 2 K at 3.22–3.78 Å, 3 Ba at 3.27–3.49 Å
As ×4 at 0.1312 0.7221 0.1921; neighbours 2 As at 2.48–2.54 Å, 4 Ba at 3.30–3.47 Å, 2 K at 3.35–3.52 Å
As ×4 at 0.2027 0.7203 0.6915; neighbours 2 As at 2.48–2.55 Å, 4 Ba at 3.30–3.48 Å, 2 K at 3.34–3.51 Å
As ×4 at 0.0158 0.7512 0.0115; neighbours 2 As at 2.44–2.48 Å, 4 Ba at 3.25–3.61 Å, 1 K at 3.26 Å
As ×4 at 0.1183 0.8342 0.9212; neighbours 2 As at 2.44 Å, 2 K at 3.30–3.37 Å, 2 Ba at 3.43–3.66 Å
As ×4 at 0.7127 0.6684 0.4216; neighbours 2 As at 2.43 Å, 2 K at 3.32 Å, 3 Ba at 3.44–4.16 Å
As ×4 at 0.8179 0.7506 0.5112; neighbours 2 As at 2.43–2.48 Å, 1 K at 3.21 Å, 4 Ba at 3.31–3.64 Å
As ×2 at 0.6210 0.0000 0.9193; neighbours 2 As at 2.44 Å, 1 K at 3.32 Å, 3 Ba at 3.34–3.68 Å
As ×4 at 0.3144 0.9134 0.5173; neighbours 2 As at 2.43–2.49 Å, 4 Ba at 3.20–3.62 Å, 2 K at 3.65–3.96 Å
As ×4 at 0.1233 0.9451 0.1936; neighbours 2 As at 2.47–2.55 Å, 3 Ba at 3.29–3.40 Å, 3 K at 3.33–3.55 Å
As ×4 at 0.2094 0.9448 0.7019; neighbours 2 As at 2.49–2.56 Å, 5 Ba at 3.33–3.50 Å, 1 K at 3.35 Å
Volume 230.9 Å³ per formula unit, formation energy -6.69 eV per formula unit

* * *

# Relaxed crystal structures (±1.2 kcal/mol per atom)

ErCl2
Space group P4_2/mnm (No. 136), 6 atoms in the conventional cell
Cell: a = 6.746 Å, c = 3.496 Å
Er ×2; neighbours 6 Cl at 2.68–2.72 Å
Cl ×4; neighbours 3 Er at 2.68–2.72 Å
Volume 79.6 Å³ per formula unit, formation energy -150 kcal/mol
Same arrangement of atoms: YBr2

---

C2H12FN6O3P
Space group Cm (No. 8), 100 atoms in the conventional cell
Cell: a = 13.165 Å, b = 7.268 Å, c = 11.515 Å, β = 119.58 °
P ×2; neighbours 3 O at 1.51 Å, 1 F at 1.58 Å
P ×2; neighbours 3 O at 1.51 Å, 1 F at 1.58 Å
H ×4; neighbours 1 N at 1.02 Å
H ×4; neighbours 1 N at 1.01 Å
H ×4; neighbours 1 N at 1.02 Å
H ×4; neighbours 1 N at 1.02 Å
H ×4; neighbours 1 N at 1.02 Å
H ×4; neighbours 1 N at 1.02 Å
H ×4; neighbours 1 N at 1.02 Å
H ×4; neighbours 1 N at 1.02 Å
H ×4; neighbours 1 N at 1.01 Å
H ×4; neighbours 1 N at 1.02 Å
H ×4; neighbours 1 N at 1.01 Å
H ×4; neighbours 1 N at 1.01 Å
C ×2; neighbours 3 N at 1.33 Å
C ×2; neighbours 3 N at 1.33 Å
C ×4; neighbours 3 N at 1.33 Å
N ×4; neighbours 2 H at 1.01 Å, 1 C at 1.33 Å
N ×2; neighbours 2 H at 1.02 Å, 1 C at 1.33 Å
N ×2; neighbours 2 H at 1.02 Å, 1 C at 1.33 Å
N ×4; neighbours 2 H at 1.02 Å, 1 C at 1.33 Å
N ×4; neighbours 2 H at 1.02 Å, 1 C at 1.33 Å
N ×4; neighbours 2 H at 1.01 Å, 1 C at 1.33 Å
N ×4; neighbours 2 H at 1.01 Å, 1 C at 1.33 Å
O ×2; neighbours 1 P at 1.51 Å
O ×4; neighbours 1 P at 1.51 Å
O ×2; neighbours 1 P at 1.51 Å
O ×4; neighbours 1 P at 1.51 Å
F ×2; neighbours 1 P at 1.58 Å
F ×2; neighbours 1 P at 1.58 Å
Volume 239.6 Å³ per formula unit, formation energy -435 kcal/mol